Crystal structures (calculated, from a machine-learned potential, ±1.2 kcal/mol per atom)

LiFeP3O9
Space group P2_12_12_1 (No. 19), 56 atoms in the conventional cell
Cell: a = 8.365 Å, b = 8.487 Å, c = 8.729 Å
Li ×4 at 0.8662 0.1444 0.8385; neighbours 6 O at 2.04–2.20 Å
Fe ×4 at 0.6507 0.1297 0.1134; neighbours 6 O at 2.05–2.22 Å
P ×4 at 0.8011 0.1887 0.4391; neighbours 4 O at 1.48–1.60 Å
P ×4 at 0.0284 0.1795 0.1827; neighbours 4 O at 1.49–1.59 Å
P ×4 at 0.1896 0.0266 0.6903; neighbours 4 O at 1.49–1.60 Å
O ×4 at 0.9615 0.2275 0.3461; neighbours 2 P at 1.58–1.60 Å
O ×4 at 0.6310 0.1917 0.8778; neighbours 1 P at 1.49 Å, 1 Li at 2.04 Å, 1 Fe at 2.13 Å
O ×4 at 0.8446 0.1307 0.5937; neighbours 1 P at 1.48 Å, 1 Li at 2.15 Å, 1 Fe at 2.22 Å
O ×4 at 0.2279 0.1383 0.5468; neighbours 2 P at 1.60 Å
O ×4 at 0.8945 0.1271 0.0827; neighbours 1 P at 1.49 Å, 1 Fe at 2.06 Å, 1 Li at 2.15 Å
O ×4 at 0.4080 0.1091 0.1366; neighbours 1 P at 1.49 Å, 1 Fe at 2.05 Å, 1 Li at 2.13 Å
O ×4 at 0.1282 0.1235 0.8195; neighbours 1 P at 1.49 Å, 1 Fe at 2.18 Å, 1 Li at 2.20 Å
O ×4 at 0.6938 0.0880 0.3448; neighbours 1 P at 1.49 Å, 1 Li at 2.04 Å, 1 Fe at 2.08 Å
O ×4 at 0.1367 0.0344 0.2328; neighbours 2 P at 1.59 Å
Volume 154.9 Å³ per formula unit, formation energy -779 kcal/mol

Li10CrSi2O10
Space group P-1 (No. 2), 46 atoms in the conventional cell
Cell: a = 5.349 Å, b = 5.682 Å, c = 15.241 Å, α = 96.07 °, β = 93.14 °, γ = 91.27 °
Li ×2 at 0.1700 0.4993 0.9553; neighbours 4 O at 1.91–2.40 Å
Li ×2 at 0.6853 0.6514 0.8912; neighbours 3 O at 1.84–1.91 Å
Li ×2 at 0.6150 0.1865 0.8187; neighbours 4 O at 1.90–2.05 Å
Li ×2 at 0.4414 0.8464 0.7360; neighbours 3 O at 1.83–1.93 Å
Li ×2 at 0.8478 0.6021 0.7393; neighbours 4 O at 1.88–2.25 Å
Li ×2 at 0.9458 0.0142 0.7333; neighbours 4 O at 1.89–2.19 Å
Li ×2 at 0.5350 0.2571 0.6270; neighbours 4 O at 1.97–2.11 Å
Li ×2 at 0.1670 0.5571 0.6115; neighbours 4 O at 1.87–2.20 Å
Li ×2 at 0.1715 0.0365 0.6051; neighbours 4 O at 1.85–2.01 Å
Li ×2 at 0.8550 0.2634 0.5375; neighbours 4 O at 1.92–1.99 Å
Cr ×2 at 0.9543 0.0330 0.9114; neighbours 4 O at 1.98–2.18 Å
Si ×2 at 0.2298 0.3880 0.7894; neighbours 4 O at 1.61–1.65 Å
Si ×2 at 0.6719 0.7604 0.5637; neighbours 4 O at 1.63–1.65 Å
O ×2 at 0.4247 0.4310 0.8745; neighbours 1 Si at 1.61 Å, 3 Li at 1.84–1.91 Å
O ×2 at 0.7382 0.8706 0.8097; neighbours 5 Li at 1.88–1.92 Å, 1 Cr at 2.01 Å
O ×2 at 0.9543 0.3126 0.8234; neighbours 1 Si at 1.65 Å, 4 Li at 1.93–2.40 Å, 1 Cr at 2.18 Å
O ×2 at 0.1988 0.6134 0.7348; neighbours 1 Si at 1.61 Å, 3 Li at 1.83–1.88 Å
O ×2 at 0.3246 0.1611 0.7246; neighbours 1 Si at 1.65 Å, 5 Li at 1.93–2.19 Å
O ×2 at 0.8108 0.0046 0.6142; neighbours 1 Si at 1.65 Å, 4 Li at 1.91–2.08 Å
O ×2 at 0.7562 0.5343 0.6163; neighbours 1 Si at 1.64 Å, 4 Li at 1.91–2.20 Å
O ×2 at 0.3704 0.7900 0.5656; neighbours 1 Si at 1.63 Å, 3 Li at 1.85–1.92 Å
O ×2 at 0.2266 0.2804 0.5361; neighbours 1 Si at 1.64 Å, 4 Li at 1.85–2.11 Å
O ×2 at 0.9397 0.7561 0.9803; neighbours 3 Li at 1.91–1.95 Å, 2 Cr at 1.98 Å
Volume 229.9 Å³ per formula unit, formation energy -1306 kcal/mol

Er8Ni18P11
Space group P-6m2 (No. 187), 74 atoms in the conventional cell
Cell: a = 17.917 Å, c = 3.748 Å
Er ×3 at 0.9499 0.4749 0.0000; neighbours 6 P at 2.85–2.90 Å, 10 Ni at 2.87–3.06 Å, 4 Er at 3.75–3.81 Å
Er ×3 at 0.5214 0.2607 0.0000; neighbours 7 P at 2.86–3.65 Å, 8 Ni at 2.92–3.06 Å, 6 Er at 3.75–3.91 Å
Er ×3 at 0.5612 0.7806 0.5000; neighbours 12 Ni at 2.86–3.15 Å, 6 P at 2.97–3.68 Å, 4 Er at 3.75–3.98 Å
Er ×6 at 0.7848 0.0015 0.5000; neighbours 7 P at 2.87–3.68 Å, 8 Ni at 2.90–3.06 Å, 6 Er at 3.75–3.98 Å
Er ×1 at 0.0000 0.0000 0.5000; neighbours 6 P at 2.90 Å, 6 Ni at 2.92 Å, 8 Er at 3.75–3.87 Å
Ni ×3 at 0.4224 0.7112 0.0000; neighbours 8 Ni at 2.39–2.47 Å, 2 Er at 2.86 Å
Ni ×6 at 0.7075 0.0764 0.0000; neighbours 4 P at 2.29–2.32 Å, 4 Ni at 2.65–2.69 Å, 4 Er at 3.02–3.06 Å
Ni ×6 at 0.3715 0.3984 0.5000; neighbours 4 P at 2.27–2.31 Å, 4 Ni at 2.60–2.65 Å, 4 Er at 3.03–3.15 Å
Ni ×3 at 0.3699 0.1850 0.5000; neighbours 4 P at 2.28–2.30 Å, 4 Ni at 2.69 Å, 4 Er at 3.01–3.05 Å
Ni ×3 at 0.8094 0.4047 0.5000; neighbours 3 P at 2.20–2.21 Å, 6 Er at 2.87–2.92 Å
Ni ×3 at 0.1444 0.0722 0.0000; neighbours 3 P at 2.20–2.23 Å, 6 Er at 2.90–2.92 Å
Ni ×6 at 0.3677 0.4972 0.0000; neighbours 3 P at 2.21–2.32 Å, 6 Ni at 2.42–2.70 Å, 3 Er at 2.98–3.04 Å
Ni ×3 at 0.2270 0.6135 0.5000; neighbours 1 P at 2.16 Å, 10 Ni at 2.42–2.86 Å, 2 Er at 3.06 Å
Ni ×3 at 0.7132 0.8566 0.0000; neighbours 3 P at 2.18–2.23 Å, 6 Er at 2.93–3.01 Å
P ×1 at 0.6667 0.3333 0.5000; neighbours 3 Ni at 2.21 Å, 6 Er at 2.93 Å
P ×3 at 0.2861 0.1431 0.0000; neighbours 5 Ni at 2.20–2.32 Å, 5 Er at 2.89–3.65 Å
P ×6 at 0.6675 0.1212 0.5000; neighbours 5 Ni at 2.20–2.30 Å, 5 Er at 2.86–3.68 Å
P ×3 at 0.0880 0.5440 0.5000; neighbours 7 Ni at 2.16–2.32 Å, 4 Er at 2.85–3.68 Å
P ×6 at 0.2840 0.3553 0.0000; neighbours 5 Ni at 2.18–2.31 Å, 4 Er at 2.87–2.97 Å
P ×3 at 0.8571 0.9285 0.0000; neighbours 3 Ni at 2.23 Å, 6 Er at 2.90–2.93 Å
Volume 521.0 Å³ per formula unit, formation energy -889 kcal/mol

Al2O3
Space group P1 (No. 1), 100 atoms in the conventional cell
Cell: a = 9.846 Å, b = 10.268 Å, c = 10.773 Å, α = 86.60 °, β = 84.55 °, γ = 88.85 °
Al: neighbours 4 to 6 O at 1.65–2.23 Å
O: neighbours 2 to 4 Al at 1.65–2.23 Å
Volume 54.1 Å³ per formula unit, formation energy -373 kcal/mol